Crystal structure (computed, ±0.7 kcal/mol per atom)

### VO2
Space group P2_1 (No. 4), 12 atoms in the conventional cell
Cell: a = 2.855 Å, b = 9.952 Å, c = 4.838 Å, β = 106.38 °
V ×2 at 0.9017 0.0949 0.8070; neighbours 6 O at 1.64–2.52 Å, 2 V at 2.86 Å
V ×2 at 0.1070 0.9279 0.3241; neighbours 6 O at 1.68–2.15 Å, 2 V at 2.86 Å
O ×2 at 0.2291 0.3749 0.4615; neighbours 3 V at 1.68–2.52 Å
O ×2 at 0.7327 0.5940 0.4708; neighbours 3 V at 1.92 Å
O ×2 at 0.9421 0.2545 0.8970; neighbours 2 V at 1.64–2.01 Å
O ×2 at 0.5171 0.0038 0.0468; neighbours 4 V at 1.98–2.15 Å
Volume 33.0 Å³ per formula unit, formation energy −162 kcal/mol